## Crystal structures (calculated, ±0.05 eV per atom)

LiBiS2
Space group P4mm (No. 99), 4 atoms in the conventional cell
Cell: a = 3.935 Å, c = 5.585 Å
Li ×1 at 0.0000 0.0000 0.0060; neighbours 6 S at 2.64–2.95 Å
Bi ×1 at 0.5000 0.5000 0.5360; neighbours 6 S at 2.48–3.11 Å
S ×1 at 0.5000 0.5000 0.9798; neighbours 2 Bi at 2.48–3.11 Å, 4 Li at 2.79 Å
S ×1 at 0.0000 0.0000 0.4782; neighbours 2 Li at 2.64–2.95 Å, 4 Bi at 2.80 Å
Volume 86.5 Å³ per formula unit, formation energy −2.88 eV per formula unit

Li3BiS3
Space group P2_1/c (No. 14), 28 atoms in the conventional cell
Cell: a = 6.119 Å, b = 14.946 Å, c = 8.567 Å, β = 132.66 °
Li ×4 at 0.2166 0.3117 0.9913; neighbours 4 S at 2.28–2.47 Å
Li ×4 at 0.9263 0.5752 0.8346; neighbours 4 S at 2.46–2.60 Å
Li ×4 at 0.7130 0.2739 0.5733; neighbours 4 S at 2.38–2.70 Å
Bi ×4 at 0.3514 0.0843 0.2480; neighbours 4 S at 2.56–2.96 Å
S ×4 at 0.6595 0.1033 0.6455; neighbours 3 Li at 2.42–2.70 Å, 2 Bi at 2.56–2.96 Å
S ×4 at 0.7811 0.7434 0.7594; neighbours 5 Li at 2.28–2.60 Å, 1 Bi at 2.69 Å
S ×4 at 0.2122 0.5851 0.2328; neighbours 4 Li at 2.47–2.57 Å, 1 Bi at 2.56 Å
Volume 144.0 Å³ per formula unit, formation energy −7.06 eV per formula unit

Li3BiS3
Space group R-3 (No. 148), 42 atoms in the conventional cell
Cell: a = 7.057 Å, c = 19.618 Å
Li ×18 at 0.6790 0.0415 0.9534; neighbours 4 S at 2.44–2.47 Å
Bi ×6 at 0.0000 0.0000 0.8239; neighbours 6 S at 2.67–3.00 Å
S ×18 at 0.3090 0.9637 0.9211; neighbours 4 Li at 2.44–2.47 Å, 2 Bi at 2.67–3.00 Å
Volume 141.0 Å³ per formula unit, formation energy −7.31 eV per formula unit

LiSrBi
Space group Pnma (No. 62), 12 atoms in the conventional cell
Cell: a = 8.093 Å, b = 4.854 Å, c = 8.538 Å
Sr ×4 at 0.4960 0.2500 0.7070; neighbours 6 Li at 3.33–3.81 Å, 6 Bi at 3.39–3.78 Å, 6 Sr at 4.11–4.85 Å
Li ×4 at 0.3397 0.2500 0.0753; neighbours 4 Bi at 2.87–3.11 Å, 6 Sr at 3.33–3.81 Å
Bi ×4 at 0.7236 0.2500 0.0939; neighbours 4 Li at 2.87–3.11 Å, 6 Sr at 3.39–3.78 Å
Volume 83.9 Å³ per formula unit, formation energy −2.98 eV per formula unit